Crystal structures (calculated, ±5 kJ/mol per atom)

### HfZrN2
Space group R-3m (No. 166), 12 atoms in the conventional cell
Cell: a = 3.206 Å, c = 15.774 Å
Hf ×3 at 0.6667 0.3333 0.3333; neighbours 6 N at 2.24 Å
Zr ×3 at 0.3333 0.6667 0.1667; neighbours 6 N at 2.30 Å
N ×6 at 0.0000 0.0000 0.2530; neighbours 3 Hf at 2.24 Å, 3 Zr at 2.30 Å
Volume 46.8 Å³ per formula unit, formation energy -724 kJ/mol
Same arrangement of atoms: AgErS2, AgYbS2, CdPbS2, SmGdSe2

### Ba2MgCoMoO6
Space group P-1 (No. 2), 11 atoms in the conventional cell
Cell: a = 5.277 Å, b = 5.626 Å, c = 6.207 Å, α = 63.17 °, β = 74.53 °, γ = 89.06 °
Ba ×2 at 0.6874 0.1980 0.6014; neighbours 10 O at 2.60–3.43 Å
Mg ×1 at 0.0000 0.5000 0.0000; neighbours 6 O at 1.99–2.28 Å
Co ×1 at 0.0000 0.0000 0.0000; neighbours 4 O at 1.98–2.16 Å
Mo ×1 at 0.5000 0.5000 0.0000; neighbours 6 O at 1.90–2.07 Å
O ×2 at 0.7095 0.6571 0.1509; neighbours 1 Mg at 1.99 Å, 1 Mo at 2.05 Å, 1 Co at 2.16 Å, 3 Ba at 2.60–3.43 Å
O ×2 at 0.2767 0.8125 0.8762; neighbours 1 Co at 1.98 Å, 1 Mg at 2.02 Å, 1 Mo at 2.07 Å, 3 Ba at 2.67–3.27 Å
O ×2 at 0.7842 0.6620 0.6979; neighbours 1 Mo at 1.90 Å, 1 Mg at 2.28 Å, 4 Ba at 2.80–3.37 Å
Volume 157.3 Å³ per formula unit, formation energy -2458 kJ/mol

### Al4SiC4
Space group P6_3mc (No. 186), 18 atoms in the conventional cell
Cell: a = 3.300 Å, c = 21.772 Å
Al ×2 at 0.6667 0.3333 0.9485; neighbours 4 C at 1.85–2.25 Å, 3 Si at 2.87 Å, 3 Al at 2.99 Å
Al ×2 at 0.0000 0.0000 0.8424; neighbours 4 C at 1.96–2.08 Å, 6 Al at 2.70–2.99 Å
Al ×2 at 0.6667 0.3333 0.7545; neighbours 4 C at 1.91–2.37 Å, 6 Al at 2.70–2.89 Å
Al ×2 at 0.0000 0.0000 0.6549; neighbours 4 C at 2.00 Å, 3 Al at 2.89 Å
Si ×2 at 0.6667 0.3333 0.5468; neighbours 4 C at 1.73–2.13 Å, 3 Al at 2.87 Å
C ×2 at 0.6667 0.3333 0.8635; neighbours 5 Al at 1.85–2.37 Å
C ×2 at 0.0000 0.0000 0.0031; neighbours 3 Si at 2.13 Å, 3 Al at 2.25 Å
C ×2 at 0.0000 0.0000 0.7470; neighbours 5 Al at 1.91–2.08 Å
C ×2 at 0.6667 0.3333 0.6263; neighbours 1 Si at 1.73 Å, 3 Al at 2.00 Å
Volume 102.7 Å³ per formula unit, formation energy -40 kJ/mol

### SnCN2SCl2
Space group P2_1/c (No. 14), 28 atoms in the conventional cell
Cell: a = 5.431 Å, b = 17.402 Å, c = 7.223 Å, β = 107.11 °
Sn ×4 at 0.5608 0.8410 0.8046; neighbours 3 Cl at 2.46–2.92 Å, 1 S at 2.99 Å
C ×4 at 0.8696 0.5861 0.7785; neighbours 2 N at 1.38 Å, 1 S at 1.60 Å
S ×4 at 0.5725 0.5723 0.6645; neighbours 1 C at 1.60 Å, 1 Sn at 2.99 Å
N ×4 at 0.0911 0.5692 0.9243; neighbours 1 N at 1.29 Å, 1 C at 1.38 Å
N ×4 at 0.1010 0.6234 0.8049; neighbours 1 N at 1.29 Å, 1 C at 1.38 Å
Cl ×4 at 0.7838 0.7381 0.0358; neighbours 2 Sn at 2.50–2.92 Å
Cl ×4 at 0.9594 0.9140 0.8424; neighbours 1 Sn at 2.46 Å
Volume 163.1 Å³ per formula unit, formation energy 138 kJ/mol